## Lowest-energy products of mixtures of solids, 0 K (calculated)

DyN + GaN: no products of lower energy found
Tb2S3 + EuS: no products of lower energy found

DyN + TbN: no products of lower energy found

Sc2Te3 + 3 Ca -> 2 Sc + 3 CaTe
Formation energies (kJ/mol): Sc2Te3 -690.5; Ca 0.0; Sc 0.0; CaTe -365.5.
ΔE = 2×(0.0) + 3×(-365.5) − 1×(-690.5) − 3×(0.0) ≈ -406 ± 30 kJ/mol

YbF3 + XeF2: no products of lower energy found

DyN + Ac: no products of lower energy found
HoF3 + Cs: no products of lower energy found
2 EuF3 + Mn -> 2 EuF2 + MnF2   -0.61 ± 0.18 eV
PuO2 + MoO2: no products of lower energy found

DyN + Sr: no products of lower energy found
ZnSe + Mo: no products of lower energy found
2 SnBr4 + 2 Ti ⟶ Sn + SnBr2 + 2 TiBr3   -139 ± 5 kcal/mol
2 As2O5 + Ir ⟶ 4 AsO2 + IrO2   -2 ± 7 kcal/mol
3 OsCl4 + 4 Lu ⟶ 3 Os + 4 LuCl3   -739 ± 9 kcal/mol
EuBr2 + PaBr5: no products of lower energy found

DyN + CrN: no products of lower energy found
GdBr3 + ZrBr4: no products of lower energy found
TbN + AcN: no products of lower energy found
4 EuF3 + Hf = 4 EuF2 + HfF4   -78 ± 8 kcal/mol
Bi2O3 + Ir: no products of lower energy found
BI3 + AsI3: no products of lower energy found
SnF2 + Mg = Sn + MgF2   -106 ± 1.8 kcal/mol
2 RuF3 + 3 Mg = 2 Ru + 3 MgF2   -504 ± 5 kcal/mol

DyN + CrN: no products of lower energy found
PtO2 + Np → Pt + NpO2   -9.32 ± 0.08 eV

## Polymorphs of DyN3O15 (±12 kJ/mol)

A) P1, 261.9 Å³ per formula unit, relative energy 653.2 kJ/mol; a = 3.879 Å, b = 10.437 Å, c = 13.905 Å, α = 108.8 °, β = 90.7 °, γ = 99.8 °
   Dy: 9 O at 2.22–3.02 Å
   N: 2 to 3 O at 1.18–1.46 Å
   O: 0 to 2 O at 1.21–1.47 Å, 0 to 2 Dy at 2.22–3.02 Å, 0 to 1 N at 1.18–1.46 Å
B) P-1, 293.3 Å³ per formula unit, relative energy 0.0 kJ/mol; a = 6.923 Å, b = 7.250 Å, c = 12.169 Å, α = 86.9 °, β = 85.8 °, γ = 74.5 °
   Dy: 8 O at 2.29–2.76 Å
   N: 3 O at 1.19–1.31 Å
   O: 0 to 1 O at 1.21 Å, 0 to 2 Dy at 2.29–2.76 Å, 0 to 1 N at 1.19–1.31 Å
C) P-1, 283.4 Å³ per formula unit, relative energy 102.1 kJ/mol; a = 7.575 Å, b = 7.819 Å, c = 9.791 Å, α = 88.0 °, β = 87.3 °, γ = 78.2 °
   Dy: 8 O at 2.32–2.57 Å
   N: 3 O at 1.19–1.32 Å
   O: 0 to 2 O at 1.20–1.29 Å, 0 to 1 N at 1.19–1.32 Å, 0 to 2 Dy at 2.32–2.57 Å
D) P-1, 272.6 Å³ per formula unit, relative energy 12.1 kJ/mol; a = 7.034 Å, b = 7.077 Å, c = 11.079 Å, α = 86.5 °, β = 89.9 °, γ = 82.1 °
   Dy: 9 O at 2.30–3.04 Å
   N: 3 O at 1.19–1.29 Å
   O: 0 to 1 O at 1.20 Å, 0 to 1 N at 1.19–1.29 Å, 0 to 1 Dy at 2.30–3.04 Å

## Lowest-energy products of mixtures of solids, 0 K

DyN + TmN: no products of lower energy found
TiI4 + CdI2: no products of lower energy found
BaS + Pb: no products of lower energy found
ZrCl4 + SnCl2: no products of lower energy found
Pm2Se3 + PtSe2: no products of lower energy found
WCl6 + ZrCl4: no products of lower energy found
2 Tl2O + W → 4 Tl + WO2   −268 ± 13 kJ/mol
AcI3 + Tb: no products of lower energy found